Relaxed crystal structures (calculated, from a machine-learned potential, ±0.7 kcal/mol per atom)

Cu2Cr3NbS8
Space group Pc (No. 7), 56 atoms in the conventional cell
Cell: a = 12.494 Å, b = 6.896 Å, c = 11.341 Å, β = 91.76 °
Nb ×2; neighbours 6 S at 2.24–3.30 Å
Nb ×2; neighbours 6 S at 2.31–2.62 Å
Cr ×2; neighbours 5 S at 2.30–2.50 Å
Cr ×2; neighbours 6 S at 2.31–2.53 Å
Cr ×2; neighbours 6 S at 2.32–2.71 Å
Cr ×2; neighbours 5 S at 2.30–2.42 Å
Cr ×2; neighbours 6 S at 2.29–2.71 Å
Cr ×2; neighbours 6 S at 2.36–2.53 Å
Cu ×2; neighbours 4 S at 2.26–2.36 Å
Cu ×2; neighbours 4 S at 2.28–2.34 Å
Cu ×2; neighbours 4 S at 2.29–2.34 Å
Cu ×2; neighbours 4 S at 2.25–2.46 Å
S ×2; neighbours 3 Cr at 2.44–2.71 Å, 1 Cu at 2.46 Å, 1 Nb at 2.47 Å
S ×2; neighbours 3 Cr at 2.36–2.42 Å, 1 Nb at 2.58 Å
S ×2; neighbours 1 Cu at 2.30 Å, 1 Nb at 2.38 Å, 2 Cr at 2.52 Å
S ×2; neighbours 1 Cu at 2.27 Å, 1 Nb at 2.31 Å, 1 Cr at 2.37 Å
S ×2; neighbours 2 Cr at 2.29–2.32 Å, 1 Nb at 2.40 Å
S ×2; neighbours 3 Cr at 2.30–2.53 Å, 1 Cu at 2.31 Å
S ×2; neighbours 1 Nb at 2.24 Å, 1 Cu at 2.31 Å, 1 Cr at 2.71 Å
S ×2; neighbours 2 Cu at 2.26–2.29 Å, 2 Cr at 2.30–2.44 Å
S ×2; neighbours 1 Cu at 2.29 Å, 3 Cr at 2.35–2.45 Å
S ×2; neighbours 1 Nb at 2.37 Å, 2 Cr at 2.41 Å
S ×2; neighbours 1 Cu at 2.28 Å, 3 Cr at 2.36–2.41 Å
S ×2; neighbours 2 Cr at 2.31–2.36 Å, 1 Cu at 2.34 Å, 1 Nb at 2.62 Å
S ×2; neighbours 2 Cu at 2.25–2.36 Å, 1 Nb at 2.41 Å, 1 Cr at 2.42 Å
S ×2; neighbours 1 Cu at 2.32 Å, 2 Cr at 2.36–2.40 Å, 1 Nb at 2.45 Å
S ×2; neighbours 1 Cu at 2.26 Å, 2 Cr at 2.36–2.41 Å, 1 Nb at 2.60 Å
S ×2; neighbours 2 Cu at 2.28–2.34 Å, 2 Cr at 2.30–2.31 Å, 1 Nb at 3.30 Å
Volume 244.2 Å³ per formula unit, formation energy -211 kcal/mol

---

Cu2Cr3NbS8
Space group P-1 (No. 2), 28 atoms in the conventional cell
Cell: a = 5.998 Å, b = 7.007 Å, c = 11.469 Å, α = 81.21 °, β = 85.31 °, γ = 89.84 °
Nb ×2; neighbours 6 S at 2.27–2.81 Å
Cr ×2; neighbours 6 S at 2.34–2.50 Å
Cr ×2; neighbours 6 S at 2.31–2.53 Å
Cr ×2; neighbours 6 S at 2.30–2.49 Å
Cu ×2; neighbours 4 S at 2.24–2.33 Å
Cu ×2; neighbours 6 S at 2.32–2.83 Å
S ×2; neighbours 1 Nb at 2.41 Å, 3 Cr at 2.49–2.53 Å, 2 Cu at 2.68–2.83 Å
S ×2; neighbours 4 Cr at 2.40–2.49 Å, 1 Cu at 2.79 Å
S ×2; neighbours 1 Cu at 2.24 Å, 2 Cr at 2.30 Å
S ×2; neighbours 1 Cu at 2.33 Å, 2 Cr at 2.41 Å, 1 Nb at 2.51 Å
S ×2; neighbours 1 Cu at 2.25 Å, 1 Nb at 2.29 Å, 1 Cr at 2.37 Å
S ×2; neighbours 1 Nb at 2.27 Å, 1 Cu at 2.27 Å, 1 Cr at 2.41 Å
S ×2; neighbours 1 Cu at 2.32 Å, 3 Cr at 2.34–2.44 Å, 1 Nb at 2.81 Å
S ×2; neighbours 2 Cu at 2.33–2.34 Å, 2 Cr at 2.37 Å, 1 Nb at 2.59 Å
Volume 237.3 Å³ per formula unit, formation energy -239 kcal/mol

---

Cu2Cr3NbS8
Space group P1 (No. 1), 28 atoms in the conventional cell
Cell: a = 6.005 Å, b = 6.981 Å, c = 11.605 Å, α = 81.05 °, β = 86.89 °, γ = 89.32 °
Nb ×1; neighbours 6 S at 2.32–2.70 Å
Nb ×1; neighbours 6 S at 2.31–2.64 Å
Cr ×1; neighbours 6 S at 2.30–2.61 Å
Cr ×1; neighbours 6 S at 2.36–2.52 Å
Cr ×1; neighbours 6 S at 2.33–2.49 Å
Cr ×1; neighbours 6 S at 2.37–2.47 Å
Cr ×1; neighbours 6 S at 2.30–2.57 Å
Cr ×1; neighbours 6 S at 2.33–2.50 Å
Cu ×1; neighbours 4 S at 2.23–2.33 Å
Cu ×1; neighbours 4 S at 2.27–2.36 Å
Cu ×1; neighbours 5 S at 2.26–2.69 Å
Cu ×1; neighbours 6 S at 2.32–2.88 Å
S ×1; neighbours 1 Cu at 2.26 Å, 2 Cr at 2.36 Å, 1 Nb at 2.50 Å
S ×1; neighbours 1 Nb at 2.31 Å, 2 Cr at 2.43–2.48 Å, 1 Cu at 2.44 Å
S ×1; neighbours 2 Cr at 2.43–2.50 Å, 2 Nb at 2.45–2.70 Å, 1 Cu at 2.49 Å
S ×1; neighbours 3 Cr at 2.38–2.57 Å, 1 Cu at 2.39 Å, 1 Nb at 2.48 Å
S ×1; neighbours 3 Cu at 2.25–2.88 Å, 2 Cr at 2.32 Å
S ×1; neighbours 3 Cu at 2.27–2.69 Å, 2 Cr at 2.34–2.37 Å
S ×1; neighbours 3 Cr at 2.31–2.38 Å
S ×1; neighbours 1 Nb at 2.33 Å, 2 Cr at 2.42 Å
S ×1; neighbours 1 Cu at 2.23 Å, 1 Cr at 2.33 Å, 1 Nb at 2.36 Å
S ×1; neighbours 2 Cu at 2.28–2.61 Å, 2 Cr at 2.30 Å
S ×1; neighbours 2 Cu at 2.28–2.46 Å, 1 Nb at 2.32 Å, 1 Cr at 2.42 Å
S ×1; neighbours 2 Cu at 2.30–2.39 Å, 2 Cr at 2.32–2.35 Å
S ×1; neighbours 4 Cr at 2.45–2.61 Å, 1 Nb at 2.52 Å
S ×1; neighbours 3 Cr at 2.46–2.52 Å, 2 Nb at 2.64–2.68 Å
S ×1; neighbours 1 Cu at 2.32 Å, 3 Cr at 2.36–2.44 Å
S ×1; neighbours 1 Cu at 2.33 Å, 2 Cr at 2.40 Å, 1 Nb at 2.43 Å
Volume 239.9 Å³ per formula unit, formation energy -235 kcal/mol

---

Cu2Cr3NbS8
Space group P1 (No. 1), 28 atoms in the conventional cell
Cell: a = 3.467 Å, b = 11.523 Å, c = 11.977 Å, α = 90.89 °, β = 91.11 °, γ = 93.00 °
Nb ×1; neighbours 6 S at 2.37–2.59 Å
Nb ×1; neighbours 6 S at 2.35–2.57 Å
Cr ×1; neighbours 6 S at 2.33–2.45 Å
Cr ×1; neighbours 6 S at 2.36–2.49 Å
Cr ×1; neighbours 6 S at 2.31–2.45 Å
Cr ×1; neighbours 6 S at 2.36–2.45 Å
Cr ×1; neighbours 6 S at 2.35–2.59 Å
Cr ×1; neighbours 6 S at 2.36–2.59 Å
Cu ×1; neighbours 4 S at 2.24–2.37 Å
Cu ×1; neighbours 4 S at 2.31–2.38 Å
Cu ×1; neighbours 4 S at 2.23–2.34 Å
Cu ×1; neighbours 5 S at 2.22–2.91 Å
S ×1; neighbours 3 Cu at 2.34–2.37 Å, 2 Cr at 2.41–2.48 Å
S ×1; neighbours 2 Cu at 2.32–2.38 Å, 2 Nb at 2.40–2.46 Å
S ×1; neighbours 2 Cu at 2.22–2.31 Å, 2 Cr at 2.39 Å
S ×1; neighbours 3 Cu at 2.34–2.91 Å, 2 Nb at 2.35–2.57 Å
S ×1; neighbours 4 Cr at 2.36–2.59 Å
S ×1; neighbours 3 Cr at 2.43–2.45 Å, 1 Nb at 2.59 Å
S ×1; neighbours 4 Cr at 2.38–2.59 Å
S ×1; neighbours 3 Cr at 2.41–2.45 Å, 1 Nb at 2.54 Å
S ×1; neighbours 1 Cu at 2.24 Å, 3 Cr at 2.39–2.43 Å
S ×1; neighbours 1 Cu at 2.31 Å, 2 Nb at 2.47–2.54 Å, 1 Cr at 2.49 Å
S ×1; neighbours 1 Cu at 2.23 Å, 3 Cr at 2.37–2.42 Å
S ×1; neighbours 1 Cu at 2.28 Å, 1 Cr at 2.41 Å, 2 Nb at 2.45–2.52 Å
S ×1; neighbours 1 Cu at 2.30 Å, 3 Cr at 2.33–2.36 Å
S ×1; neighbours 1 Cu at 2.24 Å, 2 Cr at 2.36 Å, 1 Nb at 2.46 Å
S ×1; neighbours 1 Cu at 2.29 Å, 3 Cr at 2.31–2.35 Å
S ×1; neighbours 2 Cr at 2.36–2.40 Å, 1 Nb at 2.37 Å
Volume 238.8 Å³ per formula unit, formation energy -235 kcal/mol

---

Cu2Cr3NbS8
Space group P2_1/c (No. 14), 28 atoms in the conventional cell
Cell: a = 5.738 Å, b = 12.059 Å, c = 8.819 Å, β = 129.15 °
Nb ×2; neighbours 6 S at 2.41–2.49 Å
Cr ×2; neighbours 6 S at 2.36–2.43 Å
Cr ×4; neighbours 6 S at 2.38–2.46 Å
Cu ×4; neighbours 4 S at 2.20–2.29 Å
S ×4; neighbours 1 Cu at 2.29 Å, 3 Cr at 2.41–2.43 Å
S ×4; neighbours 1 Cu at 2.22 Å, 2 Cr at 2.43–2.46 Å, 1 Nb at 2.49 Å
S ×4; neighbours 1 Cu at 2.23 Å, 2 Cr at 2.39–2.43 Å, 1 Nb at 2.49 Å
S ×4; neighbours 1 Cu at 2.20 Å, 2 Cr at 2.36–2.38 Å, 1 Nb at 2.41 Å
Volume 236.6 Å³ per formula unit, formation energy -251 kcal/mol

---

Cu2Cr3NbS8
Space group P1 (No. 1), 28 atoms in the conventional cell
Cell: a = 3.485 Å, b = 11.025 Å, c = 12.443 Å, α = 91.21 °, β = 90.29 °, γ = 94.43 °
Nb ×1; neighbours 6 S at 2.35–2.55 Å
Nb ×1; neighbours 6 S at 2.37–2.59 Å
Cr ×1; neighbours 6 S at 2.39–2.45 Å
Cr ×1; neighbours 6 S at 2.35–2.43 Å
Cr ×1; neighbours 6 S at 2.34–2.51 Å
Cr ×1; neighbours 6 S at 2.34–2.47 Å
Cr ×1; neighbours 6 S at 2.37–2.51 Å
Cr ×1; neighbours 6 S at 2.35–2.58 Å
Cu ×1; neighbours 4 S at 2.31–2.40 Å
Cu ×1; neighbours 4 S at 2.37–2.41 Å
Cu ×1; neighbours 4 S at 2.33–2.41 Å
Cu ×1; neighbours 4 S at 2.27–2.47 Å
S ×1; neighbours 3 Cr at 2.39–2.41 Å, 1 Cu at 2.41 Å
S ×1; neighbours 1 Nb at 2.35 Å, 2 Cr at 2.41 Å, 1 Cu at 2.47 Å
S ×1; neighbours 3 Cr at 2.37–2.42 Å, 1 Cu at 2.40 Å
S ×1; neighbours 1 Nb at 2.37 Å, 2 Cr at 2.37 Å, 1 Cu at 2.40 Å
S ×1; neighbours 1 Cu at 2.34 Å, 2 Cr at 2.39 Å, 1 Nb at 2.45 Å
S ×1; neighbours 1 Cu at 2.32 Å, 1 Cr at 2.39 Å, 2 Nb at 2.41–2.54 Å
S ×1; neighbours 1 Cu at 2.35 Å, 1 Nb at 2.40 Å, 2 Cr at 2.40 Å
S ×1; neighbours 1 Cu at 2.39 Å, 2 Nb at 2.40–2.59 Å, 1 Cr at 2.43 Å
S ×1; neighbours 1 Cu at 2.31 Å, 3 Cr at 2.38–2.42 Å
S ×1; neighbours 3 Cr at 2.34–2.37 Å
S ×1; neighbours 1 Cu at 2.33 Å, 3 Cr at 2.38–2.42 Å
S ×1; neighbours 3 Cr at 2.35–2.41 Å, 1 Cu at 2.38 Å
S ×1; neighbours 1 Cu at 2.34 Å, 2 Nb at 2.41–2.55 Å, 1 Cr at 2.51 Å
S ×1; neighbours 2 Cu at 2.37–2.41 Å, 3 Cr at 2.41–2.58 Å
S ×1; neighbours 1 Cu at 2.35 Å, 2 Nb at 2.39–2.57 Å, 1 Cr at 2.51 Å
S ×1; neighbours 1 Cu at 2.27 Å, 3 Cr at 2.35–2.47 Å
Volume 238.3 Å³ per formula unit, formation energy -237 kcal/mol

---

Cu2Cr3NbS8
Space group C2 (No. 5), 28 atoms in the conventional cell
Cell: a = 11.953 Å, b = 7.065 Å, c = 6.949 Å, β = 124.15 °
Nb ×2; neighbours 6 S at 2.39–2.52 Å
Cr ×2; neighbours 6 S at 2.39–2.43 Å
Cr ×4; neighbours 6 S at 2.39–2.43 Å
Cu ×4; neighbours 4 S at 2.25–2.27 Å
S ×4; neighbours 1 Cu at 2.25 Å, 3 Cr at 2.39 Å
S ×4; neighbours 1 Cu at 2.27 Å, 1 Nb at 2.39 Å, 2 Cr at 2.43 Å
S ×4; neighbours 1 Cu at 2.26 Å, 2 Cr at 2.41 Å, 1 Nb at 2.45 Å
S ×4; neighbours 1 Cu at 2.25 Å, 2 Cr at 2.39 Å, 1 Nb at 2.52 Å
Volume 242.8 Å³ per formula unit, formation energy -280 kcal/mol

---

CuNiCr4Se8
Space group F-43m (No. 216), 56 atoms in the conventional cell
Cell: a = 10.303 Å
Cr ×16; neighbours 6 Se at 2.49–2.53 Å
Cu ×4; neighbours 4 Se at 2.36 Å
Ni ×4; neighbours 4 Se at 2.34 Å
Se ×16; neighbours 1 Cu at 2.36 Å, 3 Cr at 2.49 Å
Se ×16; neighbours 1 Ni at 2.34 Å, 3 Cr at 2.53 Å
Volume 273.4 Å³ per formula unit, formation energy -197 kcal/mol
Same arrangement of atoms: MgCr4FeO8, CuFeRh4Se8, ZnCdCr4S8, CoCuCr4S8